# Lowest-energy products of mixtures of solids, 0 K (calculated)

3 BeCl2 + 2 Tb = 3 Be + 2 TbCl3
Formation energies (kcal/mol): BeCl2 -119.7; Tb 0.0; Be 0.0; TbCl3 -242.0.
ΔE = 3×(0.0) + 2×(-242.0) − 3×(-119.7) − 2×(0.0) ≈ -125 ± 5 kcal/mol

RhBr3 + Pm = Rh + PmBr3
Formation energies (kcal/mol): RhBr3 -48; Pm 0; Rh 0; PmBr3 -190.
ΔE = 1×(0) + 1×(-190) − 1×(-48) − 1×(0) = -142 ± 2 kcal/mol

BeBr2 + OsBr4: no products of lower energy found

* * *

# Bond lengths by coordination number

bond: Be(II)–Cl
neighbours: 4
average length, median (Å): 2.02
average length, middle 80% (Å): 2.02–2.03
crystals: 9
example: Na2BeCl4

* * *

# Lowest-energy products of mixtures of solids, 0 K

3 BeCl2 + 2 Gd → 3 Be + 2 GdCl3
Formation energies (kJ/mol): BeCl2 -501; Gd 0; Be 0; GdCl3 -1016.
ΔE = 3×(0) + 2×(-1016) − 3×(-501) − 2×(0) = -529 ± 20 kJ/mol

3 XeF4 + 4 Er → 3 Xe + 4 ErF3
Formation energies (kJ/mol): XeF4 -262.5; Er 0.0; Xe 0.0; ErF3 -1707.1.
ΔE = 3×(0.0) + 4×(-1707.1) − 3×(-262.5) − 4×(0.0) ≈ -6041 ± 40 kJ/mol

RbCl + Mo: no products of lower energy found

K2S + CaS: no products of lower energy found

3 CF4 + 4 Ga → 3 C + 4 GaF3
Formation energies (kJ/mol): CF4 -963; Ga 0; C 0; GaF3 -1135.
ΔE = 3×(0) + 4×(-1135) − 3×(-963) − 4×(0) = -1651 ± 40 kJ/mol

SnS2 + CdS: no products of lower energy found

HfS2 + In2S3: no products of lower energy found

10 RbCl + 5 YCl3 → 3 Rb3YCl6 + RbY2Cl7
Formation energies (kJ/mol): RbCl -436.05; YCl3 -1017.90; Rb3YCl6 -2404.92; RbY2Cl7 -2538.71.
ΔE = 3×(-2404.92) + 1×(-2538.71) − 10×(-436.05) − 5×(-1017.90) ≈ -303 ± 30 kJ/mol

* * *

# Reaction energies between solids at 0 K

BeCl2 + MgSe -> BeSe + MgCl2
Formation energies (eV): BeCl2 -5.191; MgSe -3.044; BeSe -2.106; MgCl2 -6.670.
ΔE = 1×(-2.106) + 1×(-6.670) − 1×(-5.191) − 1×(-3.044) ≈ -0.54 ± 0.15 eV

3 NaF + LuCl3 -> 3 NaCl + LuF3
Formation energies (eV): NaF -5.973; LuCl3 -9.879; NaCl -4.278; LuF3 -17.445.
ΔE = 3×(-4.278) + 1×(-17.445) − 3×(-5.973) − 1×(-9.879) ≈ -2.48 ± 0.07 eV

3 ZnF2 + Y2Se3 -> 3 ZnSe + 2 YF3
Formation energies (eV): ZnF2 -8.01; Y2Se3 -10.98; ZnSe -1.85; YF3 -17.97.
ΔE = 3×(-1.85) + 2×(-17.97) − 3×(-8.01) − 1×(-10.98) = -6.48 ± 0.4 eV

* * *

3 BeCl2 + Al2Se3 ⟶ 3 BeSe + 2 AlCl3
Formation energies (eV): BeCl2 -5.191; Al2Se3 -5.270; BeSe -2.106; AlCl3 -7.366.
ΔE = 3×(-2.106) + 2×(-7.366) − 3×(-5.191) − 1×(-5.270) ≈ -0.21 ± 0.4 eV

3 SrTe + 2 LuCl3 ⟶ 3 SrCl2 + Lu2Te3
Formation energies (eV): SrTe -4.043; LuCl3 -9.879; SrCl2 -8.679; Lu2Te3 -7.888.
ΔE = 3×(-8.679) + 1×(-7.888) − 3×(-4.043) − 2×(-9.879) ≈ -2.04 ± 0.4 eV

3 Cs2S + 2 ScBr3 ⟶ 6 CsBr + Sc2S3
Formation energies (eV): Cs2S -3.743; ScBr3 -7.370; CsBr -4.146; Sc2S3 -11.074.
ΔE = 6×(-4.146) + 1×(-11.074) − 3×(-3.743) − 2×(-7.370) ≈ -9.98 ± 0.4 eV

* * *

BeCl2 + BaO = BeO + BaCl2   -4.38 ± 0.08 eV
2 AgBr + CaF2 = 2 AgF + CaBr2   3.53 ± 0.05 eV
3 Cs2Se + 2 AlBr3 = 6 CsBr + Al2Se3   -8.21 ± 0.5 eV

* * *

2 BeCl2 + HfF4 -> 2 BeF2 + HfCl4
Formation energies (kJ/mol): BeCl2 −501; HfF4 −1941; BeF2 −1035; HfCl4 −1003.
ΔE = 2×(−1035) + 1×(−1003) − 2×(−501) − 1×(−1941) = −130 ± 8 kJ/mol

3 Rb2Se + 2 GaBr3 -> 6 RbBr + Ga2Se3
Formation energies (kJ/mol): Rb2Se −361.6; GaBr3 −373.4; RbBr −388.6; Ga2Se3 −358.1.
ΔE = 6×(−388.6) + 1×(−358.1) − 3×(−361.6) − 2×(−373.4) ≈ −858 ± 50 kJ/mol

3 Na2O + Y2Te3 -> 3 Na2Te + Y2O3
Formation energies (kJ/mol): Na2O −414.0; Y2Te3 −811.8; Na2Te −321.5; Y2O3 −1923.9.
ΔE = 3×(−321.5) + 1×(−1923.9) − 3×(−414.0) − 1×(−811.8) ≈ −835 ± 40 kJ/mol

3 CdSe + Al2Te3 -> 3 CdTe + Al2Se3
Formation energies (kJ/mol): CdSe −145.3; Al2Te3 −272.8; CdTe −102.5; Al2Se3 −508.5.
ΔE = 3×(−102.5) + 1×(−508.5) − 3×(−145.3) − 1×(−272.8) ≈ −107 ± 30 kJ/mol

3 CdI2 + 2 LuCl3 -> 3 CdCl2 + 2 LuI3
Formation energies (kJ/mol): CdI2 −205.5; LuCl3 −953.2; CdCl2 −394.3; LuI3 −557.7.
ΔE = 3×(−394.3) + 2×(−557.7) − 3×(−205.5) − 2×(−953.2) ≈ 225 ± 12 kJ/mol

3 BeBr2 + 2 LuCl3 -> 3 BeCl2 + 2 LuBr3
Formation energies (kJ/mol): BeBr2 −354.26; LuCl3 −953.22; BeCl2 −500.83; LuBr3 −768.22.
ΔE = 3×(−500.83) + 2×(−768.22) − 3×(−354.26) − 2×(−953.22) ≈ −70 ± 12 kJ/mol

3 MgF2 + 2 GaI3 -> 3 MgI2 + 2 GaF3
Formation energies (kJ/mol): MgF2 −1127.3; GaI3 −224.8; MgI2 −367.5; GaF3 −1135.1.
ΔE = 3×(−367.5) + 2×(−1135.1) − 3×(−1127.3) − 2×(−224.8) ≈ 459 ± 12 kJ/mol

2 CsF + MgCl2 -> 2 CsCl + MgF2
Formation energies (kJ/mol): CsF −555; MgCl2 −644; CsCl −444; MgF2 −1127.
ΔE = 2×(−444) + 1×(−1127) − 2×(−555) − 1×(−644) = −261 ± 5 kJ/mol

2 BaBr2 + ZrCl4 -> 2 BaCl2 + ZrBr4
Formation energies (kJ/mol): BaBr2 −747.5; ZrCl4 −988.4; BaCl2 −865.1; ZrBr4 −696.9.
ΔE = 2×(−865.1) + 1×(−696.9) − 2×(−747.5) − 1×(−988.4) ≈ 56 ± 8 kJ/mol

3 CaTe + 2 NdN -> Ca3N2 + Nd2Te3
Formation energies (kJ/mol): CaTe −365.5; NdN −304.8; Ca3N2 −406.8; Nd2Te3 −831.3.
ΔE = 1×(−406.8) + 1×(−831.3) − 3×(−365.5) − 2×(−304.8) ≈ 468 ± 30 kJ/mol

* * *

# Polymorphs of Na4BeAlSi4ClO12 (±7 meV/atom)

a) Cc, 334.8 Å³ per formula unit, relative energy 55 meV/atom; a = 8.704 Å, b = 12.445 Å, c = 12.362 Å, β = 90.1 °
   Na: 3 to 4 O at 2.28–2.91 Å, 1 Cl at 2.78–2.84 Å
   Be: 4 O at 1.62 Å
   Al: 4 O at 1.73 Å
   Si: 4 O at 1.58–1.64 Å
   Cl: 4 Na at 2.78–2.84 Å
   O: 1 to 2 Si at 1.58–1.64 Å, 1 to 2 Na at 2.28–2.91 Å, 0 to 1 Be at 1.62 Å, 0 to 1 Al at 1.73 Å
b) I-4, 326.1 Å³ per formula unit, relative energy 0 meV/atom; a = 8.592 Å, c = 8.836 Å
   Na: 4 O at 2.28–2.58 Å, 1 Cl at 2.69 Å
   Be: 4 O at 1.62 Å
   Al: 4 O at 1.75 Å
   Si: 4 O at 1.58–1.64 Å
   Cl: 4 Na at 2.69 Å
   O: 1 to 2 Si at 1.58–1.64 Å, 0 to 1 Be at 1.62 Å, 1 to 2 Na at 2.28–2.58 Å, 0 to 1 Al at 1.75 Å

* * *

# Reaction energies between solids at 0 K

3 BeCl2 + Y2S3 = 3 BeS + 2 YCl3   -1.36 ± 0.3 eV
Mg3N2 + 2 YCl3 = 3 MgCl2 + 2 YN   -2.09 ± 0.4 eV

* * *

# Crystal structure (±0.03 eV per atom)

Li2BeCl4
Space group Pnma (No. 62), 28 atoms in the conventional cell
Cell: a = 12.327 Å, b = 7.208 Å, c = 5.739 Å
Li ×4 at 0.2687 0.2500 0.5100
Li ×4 at 0.5000 0.0000 0.0000
Be ×4 at 0.0887 0.2500 0.1022
Cl ×4 at 0.0903 0.2500 0.7550
Cl ×4 at 0.4359 0.2500 0.2612
Cl ×8 at 0.1638 0.0253 0.2429
Volume 127.5 Å³ per formula unit, formation energy -13.77 eV per formula unit